## Z2CuCN2O2 (P4/mmm), Z = Ca, Sr and Ba (computed, ±3 kJ/mol per atom)

| compound | a (Å) | c (Å) | volume per formula unit (Å³) | Z–O distance (Å) | formation energy from the elements (kJ/mol) |
| --- | --- | --- | --- | --- | --- |
| Ca2CuCN2O2 | 3.727 | 7.722 | 107.2 | 2.43 | -1061 |
| Sr2CuCN2O2 | 3.808 | 7.985 | 115.8 | 2.55 | -1099 |
| Ba2CuCN2O2 | 3.916 | 8.292 | 127.2 | 2.69 | -1089 |